Crystal structures (calculated, machine-learned potential, ±5 kJ/mol per atom)

### Au2Se3O10
Space group Cmc2_1 (No. 36), 60 atoms in the conventional cell
Cell: a = 16.705 Å, b = 6.274 Å, c = 8.243 Å
Au ×8 at 0.1598 0.9725 0.1841; neighbours 4 O at 1.97–1.99 Å
Se ×4 at 0.0000 0.1368 0.0299; neighbours 4 O at 1.60–1.71 Å
Se ×8 at 0.3390 0.0351 0.8052; neighbours 3 O at 1.70–1.72 Å
O ×8 at 0.1546 0.3403 0.6623; neighbours 1 Se at 1.70 Å, 1 Au at 1.97 Å
O ×8 at 0.2600 0.5242 0.8619; neighbours 1 Se at 1.72 Å, 1 Au at 1.99 Å
O ×8 at 0.3313 0.2176 0.6505; neighbours 1 Se at 1.72 Å, 1 Au at 1.97 Å
O ×4 at 0.0000 0.2336 0.2105; neighbours 1 Se at 1.61 Å
O ×8 at 0.0791 0.0328 0.5071; neighbours 1 Se at 1.71 Å, 1 Au at 1.99 Å
O ×4 at 0.0000 0.7061 0.3765; neighbours 1 Se at 1.60 Å
Volume 216.0 Å³ per formula unit, formation energy -778 kJ/mol

### LiMg14Mn
Space group Amm2 (No. 38), 32 atoms in the conventional cell
Cell: a = 10.135 Å, b = 6.351 Å, c = 10.904 Å
Li ×2 at 0.0000 0.0000 0.8340; neighbours 10 Mg at 3.05–3.16 Å, 2 Mn at 3.18 Å
Mg ×2 at 0.5000 0.5000 0.8342; neighbours 12 Mg at 3.15–3.18 Å
Mg ×2 at 0.5000 0.0000 0.8345; neighbours 12 Mg at 3.13–3.18 Å
Mg ×4 at 0.0000 0.2496 0.5848; neighbours 8 Mg at 3.08–3.18 Å, 2 Li at 3.15–3.16 Å, 2 Mn at 3.15 Å
Mg ×4 at 0.5000 0.2507 0.5832; neighbours 12 Mg at 3.14–3.20 Å
Mg ×8 at 0.2420 0.2485 0.4141; neighbours 1 Mn at 3.04 Å, 1 Li at 3.05 Å, 10 Mg at 3.08–3.20 Å
Mg ×4 at 0.2449 0.5000 0.6684; neighbours 1 Mn at 3.07 Å, 11 Mg at 3.09–3.20 Å
Mg ×4 at 0.2489 0.0000 0.6669; neighbours 11 Mg at 3.11–3.18 Å, 1 Li at 3.11 Å
Mn ×2 at 0.0000 0.5000 0.8342; neighbours 10 Mg at 3.04–3.16 Å, 2 Li at 3.18 Å
Volume 350.9 Å³ per formula unit, formation energy 37 kJ/mol

### Li6Fe5VO12
Space group C2/m (No. 12), 48 atoms in the conventional cell
Cell: a = 5.037 Å, b = 8.726 Å, c = 9.996 Å, β = 99.62 °
Li ×8 at 0.5862 0.6671 0.7561; neighbours 6 O at 2.11–2.19 Å
Li ×4 at 0.4154 0.0000 0.2438; neighbours 6 O at 2.11–2.18 Å
V ×2 at 0.0000 0.0000 0.0000; neighbours 6 O at 2.00 Å
Fe ×2 at 0.5000 0.0000 0.5000; neighbours 6 O at 2.02 Å
Fe ×4 at 0.0000 0.6663 0.0000; neighbours 6 O at 2.02 Å
Fe ×4 at 0.0000 0.8322 0.5000; neighbours 6 O at 2.03 Å
O ×4 at 0.1286 0.0000 0.3853; neighbours 3 Fe at 2.02 Å, 3 Li at 2.18 Å
O ×4 at 0.2925 0.0000 0.8870; neighbours 1 V at 2.00 Å, 2 Fe at 2.02 Å, 3 Li at 2.11 Å
O ×8 at 0.8717 0.6657 0.6151; neighbours 3 Fe at 2.02 Å, 3 Li at 2.17 Å
O ×8 at 0.2973 0.6647 0.8869; neighbours 1 V at 2.00 Å, 2 Fe at 2.02 Å, 3 Li at 2.11–2.13 Å
Volume 216.6 Å³ per formula unit, formation energy -4660 kJ/mol

* * *

Crystal structure (±0.7 kcal/mol per atom)

SnP2O9
Space group C2/c (No. 15), 48 atoms in the conventional cell
Cell: a = 8.574 Å, b = 4.941 Å, c = 14.116 Å, β = 94.08 °
Sn ×4 at 0.2500 0.2500 0.5000; neighbours 6 O at 2.02 Å
P ×8 at 0.4018 0.7508 0.3857; neighbours 4 O at 1.51–1.60 Å
O ×8 at 0.0594 0.3688 0.4188; neighbours 1 P at 1.51 Å, 1 Sn at 2.02 Å
O ×8 at 0.3857 0.4554 0.4127; neighbours 1 P at 1.52 Å, 1 Sn at 2.03 Å
O ×8 at 0.2667 0.9202 0.4168; neighbours 1 P at 1.52 Å, 1 Sn at 2.02 Å
O ×8 at 0.3846 0.7648 0.2719; neighbours 1 P at 1.60 Å
O ×4 at 0.0000 0.6264 0.2500
Volume 149.1 Å³ per formula unit, formation energy −419 kcal/mol